# Relaxed crystal structures (calculated, ±0.05 eV/atom)

ScNbO4
Space group P2/c (No. 13), 12 atoms in the conventional cell
Cell: a = 4.797 Å, b = 5.658 Å, c = 5.080 Å, β = 91.27 °
Sc ×2 at 0.5000 0.3184 0.2500; neighbours 6 O at 2.06–2.18 Å
Nb ×2 at 0.0000 0.1818 0.7500; neighbours 6 O at 1.88–2.15 Å
O ×4 at 0.7809 0.1055 0.0622; neighbours 2 Nb at 1.97–2.15 Å, 1 Sc at 2.06 Å
O ×4 at 0.2638 0.6141 0.4058; neighbours 1 Nb at 1.88 Å, 2 Sc at 2.10–2.18 Å
Volume 68.9 Å³ per formula unit, formation energy -3.390 eV/atom

---

RbVH4O2F4
Space group C2/c (No. 15), 48 atoms in the conventional cell
Cell: a = 11.932 Å, b = 6.226 Å, c = 9.090 Å, β = 124.79 °
Rb ×4 at 0.5000 0.7216 0.7500; neighbours 8 F at 2.83–3.18 Å, 2 O at 3.03 Å
V ×4 at 0.2500 0.2500 0.5000; neighbours 4 F at 1.90 Å, 2 O at 2.07 Å
H ×8 at 0.4510 0.2191 0.8475; neighbours 1 O at 0.98 Å
H ×8 at 0.8224 0.5950 0.8151; neighbours 1 O at 0.99 Å
O ×8 at 0.8703 0.6344 0.7594; neighbours 2 H at 0.98 Å, 1 V at 2.07 Å, 1 Rb at 3.03 Å
F ×8 at 0.4091 0.3387 0.5152; neighbours 1 V at 1.90 Å, 2 Rb at 2.96–3.18 Å
F ×8 at 0.7610 0.5287 0.9221; neighbours 1 V at 1.91 Å, 2 Rb at 2.83–3.12 Å
Volume 138.6 Å³ per formula unit, formation energy -2.174 eV/atom

---

Ce3NSe2O
Space group Cm (No. 8), 42 atoms in the conventional cell
Cell: a = 24.600 Å, b = 4.045 Å, c = 9.523 Å, β = 95.74 °
Ce ×2 at 0.4622 0.0000 0.3230; neighbours 2 N at 2.39 Å, 2 O at 2.40–2.44 Å, 3 Se at 3.10–3.60 Å
Ce ×2 at 0.0386 0.5000 0.6823; neighbours 4 O at 2.34–2.39 Å, 3 Se at 3.07–3.33 Å
Ce ×2 at 0.0890 0.0000 0.3542; neighbours 1 N at 2.30 Å, 2 O at 2.40 Å, 5 Se at 3.11–3.76 Å
Ce ×2 at 0.4092 0.5000 0.6505; neighbours 3 O at 2.33–2.38 Å, 5 Se at 3.09–3.53 Å
Ce ×2 at 0.1878 0.0000 0.9900; neighbours 3 N at 2.36–2.41 Å, 5 Se at 3.20–3.82 Å
Ce ×2 at 0.3129 0.5000 0.0091; neighbours 3 N at 2.35–2.40 Å, 5 Se at 3.24–3.85 Å
Ce ×2 at 0.0004 0.0000 0.0074; neighbours 1 N at 2.26 Å, 1 O at 2.43 Å, 4 Se at 2.95–2.97 Å
Ce ×2 at 0.2804 0.0000 0.3312; neighbours 1 N at 2.19 Å, 5 Se at 2.94–3.18 Å
Ce ×2 at 0.2189 0.5000 0.6671; neighbours 1 N at 2.18 Å, 5 Se at 2.95–3.22 Å
Se ×2 at 0.1321 0.0000 0.6721; neighbours 6 Ce at 2.95–3.20 Å
Se ×2 at 0.3672 0.5000 0.3333; neighbours 6 Ce at 2.94–3.24 Å
Se ×2 at 0.4125 0.0000 0.9547; neighbours 7 Ce at 2.97–3.60 Å
Se ×2 at 0.0883 0.5000 0.0206; neighbours 7 Ce at 2.95–3.76 Å
Se ×2 at 0.3091 0.0000 0.6644; neighbours 7 Ce at 3.00–3.85 Å
Se ×2 at 0.1894 0.5000 0.3300; neighbours 7 Ce at 3.02–3.82 Å
N ×2 at 0.2780 0.0000 0.1010; neighbours 4 Ce at 2.19–2.40 Å
N ×2 at 0.2234 0.5000 0.8970; neighbours 4 Ce at 2.18–2.41 Å
N ×2 at 0.0014 0.0000 0.2453; neighbours 4 Ce at 2.26–2.39 Å
O ×2 at 0.4469 0.0000 0.5720; neighbours 4 Ce at 2.38–2.44 Å
O ×2 at 0.0529 0.5000 0.4429; neighbours 4 Ce at 2.34–2.40 Å
O ×2 at 0.4995 0.5000 0.7518; neighbours 4 Ce at 2.33–2.43 Å
Volume 157.1 Å³ per formula unit, formation energy -2.510 eV/atom


# Relaxed crystal structures (±0.7 kcal/mol per atom)

Pt3O4
Space group Pm-3n (No. 223), 14 atoms in the conventional cell
Cell: a = 5.560 Å
Pt ×6 at 0.0000 0.7500 0.5000
O ×8 at 0.2500 0.7500 0.7500
Volume 85.9 Å³ per formula unit, formation energy −74 kcal/mol

BaSrNdWO6
Space group F-43m (No. 216), 40 atoms in the conventional cell
Cell: a = 8.459 Å
Ba ×4 at 0.2500 0.7500 0.7500
Sr ×4 at 0.7500 0.7500 0.7500
Nd ×4 at 0.0000 0.5000 0.0000
W ×4 at 0.0000 0.5000 0.5000
O ×24 at 0.7690 0.0000 0.0000
Volume 151.3 Å³ per formula unit, formation energy −693 kcal/mol

Li3Ni4MnO8
Space group P-1 (No. 2), 16 atoms in the conventional cell
Cell: a = 5.768 Å, b = 5.778 Å, c = 5.788 Å, α = 90.32 °, β = 119.70 °, γ = 119.67 °
Li ×1 at 0.5000 0.5000 0.5000
Li ×1 at 0.0000 0.5000 0.0000
Li ×1 at 0.5000 0.5000 0.0000
Mn ×1 at 0.0000 0.0000 0.5000
Ni ×1 at 0.0000 0.5000 0.5000
Ni ×1 at 0.0000 0.0000 0.0000
Ni ×1 at 0.5000 0.0000 0.5000
Ni ×1 at 0.5000 0.0000 0.0000
O ×2 at 0.5316 0.7809 0.2806
O ×2 at 0.0027 0.7679 0.7347
O ×2 at 0.9853 0.7579 0.2580
O ×2 at 0.5002 0.7726 0.7320
Volume 137.3 Å³ per formula unit, formation energy −620 kcal/mol